Relaxed crystal structures (calculated, ±0.03 eV per atom)

### MgWCl4O
Space group Cm (No. 8), 14 atoms in the conventional cell
Cell: a = 12.180 Å, b = 3.828 Å, c = 8.310 Å, β = 129.72 °
Mg ×2 at 0.7362 0.5000 0.6355
W ×2 at 0.4543 0.5000 0.9951
Cl ×2 at 0.4961 0.5000 0.3189
Cl ×2 at 0.3717 0.5000 0.6318
Cl ×2 at 0.1949 0.0000 0.1651
Cl ×2 at 0.6875 0.0000 0.7854
O ×2 at 0.4356 0.0000 0.9681
Volume 149.0 Å³ per formula unit, formation energy -10.99 eV per formula unit

---

### MgZnCl4O6
Space group P-1 (No. 2), 24 atoms in the conventional cell
Cell: a = 4.830 Å, b = 7.819 Å, c = 12.024 Å, α = 104.34 °, β = 93.63 °, γ = 94.17 °
Mg ×1 at 0.0000 0.0000 0.0000
Mg ×1 at 0.0000 0.0000 0.5000
Zn ×2 at 0.5590 0.6799 0.4493
Cl ×2 at 0.2917 0.0057 0.2528
Cl ×2 at 0.1249 0.6215 0.3159
Cl ×2 at 0.2646 0.3655 0.0203
Cl ×2 at 0.6237 0.3642 0.3884
O ×2 at 0.2653 0.0942 0.1582
O ×2 at 0.7166 0.9201 0.0994
O ×2 at 0.0354 0.7500 0.0204
O ×2 at 0.5821 0.9441 0.4579
O ×2 at 0.9223 0.9457 0.6654
O ×2 at 0.9479 0.7422 0.4150
Volume 218.6 Å³ per formula unit, formation energy -5.33 eV per formula unit

---

### RbMgCl3
Space group P6_3/mmc (No. 194), 20 atoms in the conventional cell
Cell: a = 7.021 Å, c = 11.734 Å
Rb ×2 at 0.0000 0.0000 0.0000
Rb ×2 at 0.3333 0.6667 0.7500
Mg ×4 at 0.3333 0.6667 0.1183
Cl ×6 at 0.5000 0.0000 0.0000
Cl ×6 at 0.1730 0.3461 0.2500
Volume 125.2 Å³ per formula unit, formation energy -11.44 eV per formula unit

---

### RbMgCl3
Space group P6_3/mmc (No. 194), 30 atoms in the conventional cell
Cell: a = 7.024 Å, c = 17.423 Å
Rb ×4 at 0.3333 0.6667 0.0881
Rb ×2 at 0.0000 0.0000 0.7500
Mg ×4 at 0.6667 0.3333 0.1606
Mg ×2 at 0.0000 0.0000 0.0000
Cl ×12 at 0.1660 0.3320 0.9182
Cl ×6 at 0.0135 0.5067 0.7500
Volume 124.1 Å³ per formula unit, formation energy -11.45 eV per formula unit
Same arrangement of atoms: CsMnF3, RbNiF3, CsNiF3, CsCdCl3

---

### MgW2S2Cl8
Space group P-1 (No. 2), 13 atoms in the conventional cell
Cell: a = 6.047 Å, b = 7.079 Å, c = 8.058 Å, α = 97.86 °, β = 101.83 °, γ = 101.18 °
Mg ×1 at 0.5000 0.0000 0.0000
W ×2 at 0.8444 0.2127 0.7630
S ×2 at 0.6291 0.9271 0.6957
Cl ×2 at 0.2290 0.2027 0.8986
Cl ×2 at 0.1906 0.7068 0.9391
Cl ×2 at 0.6207 0.4287 0.6982
Cl ×2 at 0.9808 0.2525 0.5235
Volume 325.5 Å³ per formula unit, formation energy -13.06 eV per formula unit

---

### MgW2S2Cl8
Space group P1 (No. 1), 13 atoms in the conventional cell
Cell: a = 6.087 Å, b = 6.922 Å, c = 8.083 Å, α = 75.63 °, β = 69.33 °, γ = 89.27 °
Mg ×1 at 0.7728 0.6034 0.4372
W ×1 at 0.1145 0.7552 0.7922
W ×1 at 0.8718 0.2477 0.2061
S ×1 at 0.3060 0.0312 0.7134
S ×1 at 0.6661 0.9735 0.2913
Cl ×1 at 0.8942 0.3673 0.8991
Cl ×1 at 0.1091 0.6424 0.1036
Cl ×1 at 0.5558 0.4598 0.2884
Cl ×1 at 0.4494 0.5516 0.7211
Cl ×1 at 0.9205 0.2711 0.4815
Cl ×1 at 0.0866 0.7496 0.5036
Cl ×1 at 0.2492 0.1578 0.1060
Cl ×1 at 0.7356 0.8455 0.8939
Volume 307.6 Å³ per formula unit, formation energy -13.87 eV per formula unit